Crystal structures of CuNb2S4 (computed, ±5 kJ/mol)

A) Pnma, 121.8 Å³ per formula unit, energy above the lowest 141.7 kJ/mol
   Nb: 6 S at 2.44–2.72 Å
   Nb: 6 S at 2.38–2.61 Å
   Cu: 5 S at 2.39–2.72 Å
   S: 3 Nb at 2.44–2.46 Å, 2 Cu at 2.72 Å
   S: 2 Cu at 2.41 Å, 3 Nb at 2.57–2.72 Å
   S: 3 Nb at 2.38–2.43 Å
   S: 1 Cu at 2.39 Å, 3 Nb at 2.46–2.61 Å

B) P-3m1, 137.3 Å³ per formula unit, energy above the lowest 364.9 kJ/mol
   Nb: 4 S at 2.26–2.40 Å
   Cu: 6 S at 2.43 Å
   S: 1 Nb at 2.26 Å, 3 Cu at 2.43 Å
   S: 3 Nb at 2.40 Å

C) P3m1, 122.1 Å³ per formula unit, energy above the lowest 0.0 kJ/mol
   Nb: 6 S at 2.46–2.50 Å
   Nb: 6 S at 2.46–2.48 Å
   Cu: 4 S at 2.20–2.34 Å
   S: 1 Cu at 2.20 Å, 3 Nb at 2.48 Å
   S: 3 Cu at 2.34 Å, 3 Nb at 2.50 Å
   S: 3 Nb at 2.46 Å
   S: 3 Nb at 2.46 Å

D) P2_1/c, 112.5 Å³ per formula unit, energy above the lowest 185.6 kJ/mol
   Nb: 8 S at 2.51–2.86 Å
   Nb: 6 S at 2.49–2.62 Å, 1 Nb at 2.90 Å
   Cu: 4 S at 2.25–2.47 Å
   S: 1 Cu at 2.32 Å, 3 Nb at 2.49–2.55 Å
   S: 1 Cu at 2.25 Å, 3 Nb at 2.51–2.60 Å
   S: 1 Cu at 2.26 Å, 3 Nb at 2.55–2.57 Å
   S: 1 Cu at 2.47 Å, 5 Nb at 2.49–2.86 Å

E) P2_1/c, 122.4 Å³ per formula unit, energy above the lowest 142.9 kJ/mol
   Nb: 6 S at 2.48–2.57 Å, 2 Nb at 2.81–2.83 Å
   Nb: 7 S at 2.43–2.65 Å
   Cu: 4 S at 2.30–2.41 Å
   S: 1 Cu at 2.38 Å, 3 Nb at 2.52–2.57 Å
   S: 3 Cu at 2.30–2.41 Å, 1 Nb at 2.43 Å
   S: 4 Nb at 2.48–2.62 Å
   S: 5 Nb at 2.50–2.65 Å

Crystal structures of NaCu2NbS4 (±7 meV/atom)

a) P1, 182.2 Å³ per formula unit, energy above the lowest 0 meV/atom
   Na: 5 S at 2.71–3.46 Å
   Nb: 4 S at 2.27–2.33 Å, 3 to 4 Cu at 2.76 Å
   Cu: 4 S at 2.31–2.39 Å, 1 to 2 Nb at 2.76 Å
   S: 1 Nb at 2.27–2.33 Å, 1 to 3 Cu at 2.31–2.39 Å, 0 to 2 Na at 2.71–3.46 Å

b) Ama2, 183.0 Å³ per formula unit, energy above the lowest 16 meV/atom
   Na: 4 S at 2.86–3.24 Å
   Nb: 4 S at 2.26–2.34 Å, 4 Cu at 2.75 Å
   Cu: 4 S at 2.31–2.34 Å, 2 Nb at 2.75 Å
   S: 1 Nb at 2.26–2.34 Å, 1 to 3 Cu at 2.31–2.34 Å, 1 Na at 2.86–3.24 Å

Crystal structures of Mg14CuNbO16 (±5 kcal/mol)

1) P4/mmm, 303.8 Å³ per formula unit, energy above the lowest 1.4 kcal/mol; a = 8.483 Å, c = 4.222 Å
   Mg: 6 O at 1.98–2.21 Å
   Nb: 6 O at 2.11 Å
   Cu: 6 O at 2.11–2.26 Å
   O: 4 to 6 Mg at 1.98–2.21 Å, 0 to 2 Cu at 2.11–2.26 Å, 0 to 2 Nb at 2.11 Å
2) Pmmm, 304.0 Å³ per formula unit, energy above the lowest 0.0 kcal/mol; a = 4.198 Å, b = 8.493 Å, c = 8.528 Å
   Mg: 6 O at 1.98–2.27 Å
   Nb: 6 O at 2.06–2.18 Å
   Cu: 6 O at 2.10–2.26 Å
   O: 4 to 6 Mg at 1.98–2.27 Å, 0 to 2 Cu at 2.10–2.26 Å, 0 to 2 Nb at 2.06–2.18 Å

Crystal structures of CuNb2O6 (±7 meV/atom)

A) P2_1/c, 101.3 Å³ per formula unit, energy above the lowest 0 meV/atom; a = 4.990 Å, b = 14.138 Å, c = 5.747 Å, β = 92.0 °
   Nb: 6 O at 1.80–2.25 Å
   Cu: 6 O at 1.93–2.35 Å
   O: 1 to 3 Nb at 1.80–2.25 Å, 0 to 2 Cu at 1.93–2.35 Å
B) Pbcn, 100.6 Å³ per formula unit, energy above the lowest 0 meV/atom; a = 14.075 Å, b = 5.595 Å, c = 5.112 Å
   Nb: 6 O at 1.78–2.26 Å
   Cu: 6 O at 1.96–2.41 Å
   O: 1 to 3 Nb at 1.78–2.26 Å, 0 to 2 Cu at 1.96–2.41 Å

Relaxed crystal structures (±0.7 kcal/mol per atom)

Cu2Nb8O21
Space group C2/m (No. 12), 62 atoms in the conventional cell
Cell: a = 10.511 Å, b = 6.417 Å, c = 10.144 Å, β = 100.23 °
Nb ×4; neighbours 7 O at 1.89–2.10 Å
Nb ×4; neighbours 7 O at 1.98–2.18 Å
Nb ×4; neighbours 7 O at 1.88–2.07 Å
Nb ×4; neighbours 7 O at 1.77–2.22 Å
Cu ×4; neighbours 4 O at 2.09 Å
O ×4; neighbours 2 Nb at 2.00–2.03 Å, 2 Cu at 2.09 Å
O ×4; neighbours 2 Nb at 1.89–2.22 Å, 2 Cu at 2.09 Å
O ×2; neighbours 2 Nb at 1.88 Å
O ×8; neighbours 3 Nb at 2.01–2.09 Å
O ×8; neighbours 3 Nb at 2.02–2.10 Å
O ×4; neighbours 2 Nb at 1.77–2.18 Å
O ×4; neighbours 3 Nb at 2.05–2.10 Å
O ×8; neighbours 3 Nb at 1.98–2.10 Å
Volume 336.7 Å³ per formula unit, formation energy −1878 kcal/mol

---

CuNb2O6
Space group Pbcn (No. 60), 36 atoms in the conventional cell
Cell: a = 14.075 Å, b = 5.595 Å, c = 5.112 Å
Nb ×8; neighbours 6 O at 1.78–2.26 Å
Cu ×4; neighbours 6 O at 1.96–2.41 Å
O ×8; neighbours 3 Nb at 1.96–2.26 Å
O ×8; neighbours 1 Nb at 1.78 Å, 2 Cu at 1.96–2.41 Å
O ×8; neighbours 2 Nb at 1.94–2.08 Å, 1 Cu at 1.97 Å
Volume 100.6 Å³ per formula unit, formation energy −500 kcal/mol

Crystal structures of Li4Cu3Fe3Nb2O16 (±4 kcal/mol)

1) P1, 285.3 Å³ per formula unit, relative energy 0.2 kcal/mol; a = 5.798 Å, b = 5.868 Å, c = 9.606 Å, α = 88.3 °, β = 89.7 °, γ = 60.8 °
   Li: 4 O at 1.79–2.04 Å
   Nb: 6 O at 1.85–2.26 Å
   Fe: 6 O at 1.92–2.10 Å
   Cu: 6 O at 1.83–2.42 Å
   O: 0 to 1 Nb at 1.85–2.26 Å, 1 Li at 1.79–2.04 Å, 0 to 2 Cu at 1.83–2.42 Å, 0 to 2 Fe at 1.92–2.10 Å
2) P1, 283.9 Å³ per formula unit, relative energy 0.0 kcal/mol; a = 5.828 Å, b = 5.839 Å, c = 9.596 Å, α = 91.0 °, β = 90.5 °, γ = 119.6 °
   Li: 4 O at 1.80–2.00 Å
   Nb: 6 O at 1.85–2.21 Å
   Fe: 6 O at 1.84–2.21 Å
   Cu: 6 O at 1.89–2.31 Å
   O: 0 to 1 Nb at 1.85–2.21 Å, 1 Li at 1.80–2.00 Å, 0 to 2 Fe at 1.84–2.21 Å, 0 to 2 Cu at 1.89–2.31 Å